Crystal structures (computed, machine-learned potential, ±0.03 eV/atom)

### Cu3Al14S24
Space group Cm (No. 8), 82 atoms in the conventional cell
Cell: a = 12.054 Å, b = 6.998 Å, c = 17.177 Å, β = 90.02 °
Al ×4 at 0.0764 0.2614 0.8345; neighbours 6 S at 2.34–2.46 Å
Al ×4 at 0.7567 0.2531 0.5012; neighbours 6 S at 2.36–2.46 Å
Al ×4 at 0.9110 0.7600 0.1689; neighbours 6 S at 2.35–2.46 Å
Al ×2 at 0.9983 0.5000 0.9930; neighbours 6 S at 2.33–2.47 Å
Al ×2 at 0.6638 0.5000 0.6606; neighbours 6 S at 2.34–2.46 Å
Al ×2 at 0.3379 0.5000 0.3330; neighbours 6 S at 2.38–2.43 Å
Al ×2 at 0.8382 0.5000 0.8352; neighbours 6 S at 2.34–2.45 Å
Al ×2 at 0.1731 0.5000 0.1702; neighbours 6 S at 2.34–2.48 Å
Al ×2 at 0.3272 0.5000 0.7063; neighbours 4 S at 2.21–2.31 Å
Al ×2 at 0.9939 0.5000 0.3754; neighbours 4 S at 2.22–2.34 Å
Al ×2 at 0.6636 0.5000 0.0411; neighbours 4 S at 2.28 Å
Cu ×2 at 0.3312 0.5000 0.9592; neighbours 4 S at 2.27 Å
Cu ×2 at 0.0063 0.5000 0.6192; neighbours 4 S at 2.23–2.34 Å
Cu ×2 at 0.6636 0.5000 0.2986; neighbours 4 S at 2.17–2.31 Å
S ×2 at 0.1548 0.5000 0.9130; neighbours 1 Cu at 2.27 Å, 3 Al at 2.33 Å
S ×2 at 0.8255 0.5000 0.5833; neighbours 1 Cu at 2.27 Å, 3 Al at 2.36–2.38 Å
S ×2 at 0.4918 0.5000 0.2460; neighbours 1 Cu at 2.26 Å, 3 Al at 2.35–2.38 Å
S ×4 at 0.9187 0.2646 0.9137; neighbours 1 Cu at 2.27 Å, 3 Al at 2.34 Å
S ×4 at 0.0942 0.7623 0.5787; neighbours 1 Cu at 2.23 Å, 2 Al at 2.34–2.37 Å
S ×4 at 0.2537 0.2657 0.2494; neighbours 1 Cu at 2.31 Å, 3 Al at 2.34–2.40 Å
S ×2 at 0.9971 0.5000 0.7551; neighbours 1 Cu at 2.34 Å, 3 Al at 2.36 Å
S ×2 at 0.6803 0.5000 0.4247; neighbours 1 Cu at 2.17 Å, 2 Al at 2.36 Å
S ×2 at 0.3316 0.5000 0.0915; neighbours 1 Cu at 2.27 Å, 3 Al at 2.34 Å
S ×4 at 0.7411 0.2679 0.7536; neighbours 4 Al at 2.29–2.46 Å
S ×4 at 0.9157 0.7667 0.4190; neighbours 3 Al at 2.22–2.39 Å
S ×4 at 0.0762 0.2674 0.0854; neighbours 4 Al at 2.28–2.48 Å
S ×2 at 0.6633 0.5000 0.9085; neighbours 4 Al at 2.28–2.46 Å
S ×2 at 0.3361 0.5000 0.5775; neighbours 3 Al at 2.21–2.40 Å
S ×2 at 0.9989 0.5000 0.2403; neighbours 4 Al at 2.32–2.44 Å
S ×2 at 0.5072 0.5000 0.7522; neighbours 4 Al at 2.31–2.46 Å
S ×2 at 0.1780 0.5000 0.4190; neighbours 4 Al at 2.34–2.46 Å
S ×2 at 0.8420 0.5000 0.0856; neighbours 4 Al at 2.28–2.47 Å
Volume 724.5 Å³ per formula unit, formation energy -1.134 eV/atom

### CuAlSeS
Space group I2_12_12_1 (No. 24), 16 atoms in the conventional cell
Cell: a = 5.430 Å, b = 5.464 Å, c = 10.693 Å
Al ×4 at 0.5000 0.7500 0.3795; neighbours 2 S at 2.27 Å, 2 Se at 2.37 Å
Cu ×4 at 0.0000 0.2500 0.3880; neighbours 2 S at 2.32 Å, 2 Se at 2.43 Å
Se ×4 at 0.2512 0.0000 0.2500; neighbours 2 Al at 2.37 Å, 2 Cu at 2.43 Å
S ×4 at 0.7500 0.9836 0.5000; neighbours 2 Al at 2.27 Å, 2 Cu at 2.32 Å
Volume 79.3 Å³ per formula unit, formation energy -0.942 eV/atom